## Crystal structures (calculated, ±5 kJ/mol per atom)

### C4H18F6N8O4Si
Space group P1 (No. 1), 164 atoms in the conventional cell
Cell: a = 9.129 Å, b = 9.201 Å, c = 17.585 Å, α = 90.25 °, β = 90.17 °, γ = 90.00 °
Si: neighbours 6 F at 1.68–1.70 Å
H: neighbours 0 to 1 O at 1.05 Å, 0 to 1 N at 1.01 Å
C: neighbours 1 O at 1.26–1.30 Å, 2 N at 1.32–1.34 Å
N: neighbours 2 H at 1.01 Å, 1 C at 1.32–1.34 Å
O: neighbours 0 to 1 H at 1.05 Å, 1 C at 1.26–1.30 Å
F: neighbours 1 Si at 1.68–1.70 Å
Volume 369.3 Å³ per formula unit, formation energy -4066 kJ/mol

### MoWTe3S
Space group P3m1 (No. 156), 12 atoms in the conventional cell
Cell: a = 3.414 Å, c = 37.099 Å
Te ×1 at 0.6667 0.3333 0.3253; neighbours 3 Mo at 2.70 Å
Te ×1 at 0.6667 0.3333 0.7084; neighbours 3 W at 2.70 Å
Te ×1 at 0.0000 0.0000 0.4171; neighbours 3 W at 2.70 Å
Te ×1 at 0.0000 0.0000 0.5167; neighbours 3 W at 2.70 Å
Te ×1 at 0.6667 0.3333 0.2260; neighbours 3 Mo at 2.70 Å
Te ×1 at 0.6667 0.3333 0.6089; neighbours 3 W at 2.70 Å
Mo ×1 at 0.6667 0.3333 0.1016; neighbours 6 S at 2.47 Å
Mo ×1 at 0.0000 0.0000 0.2757; neighbours 6 Te at 2.70 Å, 6 Mo at 3.41 Å
W ×1 at 0.6667 0.3333 0.4670; neighbours 6 Te at 2.70 Å, 6 W at 3.41 Å
W ×1 at 0.0000 0.0000 0.6587; neighbours 6 Te at 2.70 Å, 6 W at 3.41 Å
S ×1 at 0.0000 0.0000 0.0615; neighbours 3 Mo at 2.47 Å
S ×1 at 0.0000 0.0000 0.1417; neighbours 3 Mo at 2.47 Å
Volume 187.3 Å³ per formula unit, formation energy -179 kJ/mol

### ZnCuGaSe3
Space group Cm (No. 8), 12 atoms in the conventional cell
Cell: a = 13.115 Å, b = 3.953 Å, c = 5.617 Å, β = 115.35 °
Zn ×2 at 0.6639 0.0000 0.6659; neighbours 4 Se at 2.42–2.48 Å
Ga ×2 at 0.8362 0.5000 0.3235; neighbours 4 Se at 2.36–2.46 Å
Cu ×2 at 0.9993 0.0000 0.0071; neighbours 4 Se at 2.39–2.43 Å
Se ×2 at 0.9996 0.5000 0.2472; neighbours 1 Ga at 2.36 Å, 2 Cu at 2.39 Å, 1 Zn at 2.42 Å
Se ×2 at 0.6660 0.5000 0.9234; neighbours 1 Ga at 2.39 Å, 1 Cu at 2.43 Å, 2 Zn at 2.44 Å
Se ×2 at 0.8351 0.0000 0.5829; neighbours 1 Cu at 2.43 Å, 2 Ga at 2.46 Å, 1 Zn at 2.48 Å
Volume 131.6 Å³ per formula unit, formation energy -421 kJ/mol

### Li3Zn3Ge6O16
Space group P2_1 (No. 4), 56 atoms in the conventional cell
Cell: a = 8.237 Å, b = 8.237 Å, c = 8.238 Å, β = 90.02 °
Li ×2 at 0.1266 0.3744 0.8715; neighbours 6 O at 2.09–2.13 Å
Li ×2 at 0.3773 0.6237 0.3777; neighbours 6 O at 2.09–2.13 Å
Li ×2 at 0.7482 0.7515 0.4991; neighbours 4 O at 1.97 Å
Zn ×2 at 0.9972 0.0035 0.7512; neighbours 4 O at 1.97–1.99 Å
Zn ×2 at 0.4973 0.4980 0.7456; neighbours 4 O at 1.97–2.00 Å
Zn ×2 at 0.7530 0.2465 0.9959; neighbours 4 O at 1.96–1.99 Å
Ge ×2 at 0.8769 0.6253 0.8738; neighbours 6 O at 1.86–1.98 Å
Ge ×2 at 0.3735 0.1276 0.8690; neighbours 6 O at 1.83–2.01 Å
Ge ×2 at 0.6261 0.8762 0.8710; neighbours 6 O at 1.86–1.98 Å
Ge ×2 at 0.8746 0.1204 0.3764; neighbours 6 O at 1.83–2.00 Å, 1 Ge at 2.86 Å
Ge ×2 at 0.6212 0.3778 0.3779; neighbours 6 O at 1.83–2.00 Å
Ge ×2 at 0.1210 0.8759 0.3749; neighbours 6 O at 1.86–1.97 Å, 1 Ge at 2.86 Å
O ×2 at 0.6044 0.1011 0.8786; neighbours 2 Ge at 1.86–1.92 Å, 1 Zn at 1.97 Å, 1 Li at 2.13 Å
O ×2 at 0.6372 0.6370 0.8875; neighbours 3 Ge at 1.98–2.01 Å, 1 Zn at 2.00 Å
O ×2 at 0.1439 0.1215 0.9002; neighbours 2 Ge at 1.87–1.91 Å, 1 Zn at 1.98 Å, 1 Li at 2.10 Å
O ×2 at 0.1021 0.6288 0.8556; neighbours 2 Ge at 1.86–1.92 Å, 1 Zn at 1.96 Å, 1 Li at 2.11 Å
O ×2 at 0.8717 0.3941 0.8509; neighbours 2 Ge at 1.87–1.91 Å, 1 Zn at 1.97 Å, 1 Li at 2.11 Å
O ×2 at 0.8512 0.8560 0.8718; neighbours 2 Ge at 1.86–1.91 Å, 1 Zn at 1.98 Å, 1 Li at 2.13 Å
O ×2 at 0.3788 0.3518 0.8953; neighbours 2 Ge at 1.86–1.94 Å, 1 Zn at 1.98 Å, 1 Li at 2.10 Å
O ×2 at 0.3858 0.8865 0.8648; neighbours 3 Ge at 1.98–2.00 Å, 1 Zn at 1.99 Å
O ×2 at 0.8628 0.3625 0.3868; neighbours 3 Ge at 1.97–2.00 Å, 1 Zn at 1.99 Å
O ×2 at 0.8944 0.8987 0.3802; neighbours 2 Ge at 1.83–1.88 Å, 2 Li at 1.97–2.09 Å
O ×2 at 0.6500 0.1458 0.3712; neighbours 2 Ge at 1.86–1.93 Å, 1 Zn at 1.97 Å, 1 Li at 2.09 Å
O ×2 at 0.6307 0.6040 0.3516; neighbours 2 Ge at 1.83–1.88 Å, 2 Li at 1.97–2.10 Å
O ×2 at 0.3999 0.3699 0.3546; neighbours 2 Ge at 1.83–1.87 Å, 2 Li at 1.97–2.11 Å
O ×2 at 0.3541 0.8784 0.3984; neighbours 2 Ge at 1.85–1.93 Å, 1 Zn at 1.97 Å, 1 Li at 2.11 Å
O ×2 at 0.1121 0.1128 0.3619; neighbours 3 Ge at 1.95–1.96 Å, 1 Li at 1.98 Å
O ×2 at 0.1219 0.6504 0.3943; neighbours 2 Ge at 1.86–1.91 Å, 1 Zn at 1.97 Å, 1 Li at 2.12 Å
Volume 279.5 Å³ per formula unit, formation energy -5425 kJ/mol

### La4Rh
Space group Fd-3m (No. 227), 40 atoms in the conventional cell, origin choice 2
Cell: a = 11.251 Å
La ×32 at 0.2619 0.7619 0.7619; neighbours 1 Rh at 2.67 Å, 12 La at 3.60–4.36 Å
Rh ×8 at 0.3750 0.8750 0.3750; neighbours 4 La at 2.67 Å
Volume 178.0 Å³ per formula unit, formation energy 46 kJ/mol

### SmCdHg2
Space group Fm-3m (No. 225), 16 atoms in the conventional cell
Cell: a = 7.131 Å
Sm ×4 at 0.5000 0.5000 0.5000; neighbours 8 Hg at 3.09 Å, 6 Cd at 3.57 Å
Cd ×4 at 0.0000 0.0000 0.0000; neighbours 8 Hg at 3.09 Å, 6 Sm at 3.57 Å
Hg ×8 at 0.7500 0.7500 0.7500; neighbours 4 Cd at 3.09 Å, 4 Sm at 3.09 Å
Volume 90.7 Å³ per formula unit, formation energy -208 kJ/mol

* * *

CsNdO3
Space group Pm-3m (No. 221), 5 atoms in the conventional cell
Cell: a = 4.434 Å
Cs ×1; neighbours 12 O at 3.14 Å
Nd ×1; neighbours 6 O at 2.22 Å
O ×3; neighbours 2 Nd at 2.22 Å, 4 Cs at 3.14 Å
Volume 87.2 Å³ per formula unit, formation energy -990 kJ/mol
Same arrangement of atoms: NaAlO3, NiSmO3, LiPmO3, RbYbO3

---

NaBaBi
Space group P-62m (No. 189), 9 atoms in the conventional cell
Cell: a = 8.560 Å, c = 5.079 Å
Ba ×3; neighbours 5 Bi at 3.58–3.61 Å, 6 Na at 3.87–4.02 Å, 6 Ba at 4.45–5.08 Å
Na ×3; neighbours 4 Bi at 3.27–3.32 Å, 2 Na at 3.57 Å, 6 Ba at 3.87–4.02 Å
Bi ×1; neighbours 6 Na at 3.27 Å, 3 Ba at 3.58 Å
Bi ×2; neighbours 3 Na at 3.32 Å, 6 Ba at 3.61 Å
Volume 107.4 Å³ per formula unit, formation energy -273 kJ/mol
Same arrangement of atoms: ErCdGa, HfRuAs, ErAgSi, ScRhGe

---

Sr3Mg
Space group P2_1/m (No. 11), 8 atoms in the conventional cell
Cell: a = 8.142 Å, b = 6.195 Å, c = 8.236 Å, β = 118.92 °
Sr ×2; neighbours 3 Mg at 3.55–3.90 Å, 10 Sr at 3.99–4.73 Å
Sr ×2; neighbours 3 Mg at 3.56–3.86 Å, 8 Sr at 3.99–4.47 Å
Sr ×2; neighbours 3 Mg at 3.56–3.84 Å, 10 Sr at 4.01–4.76 Å
Mg ×2; neighbours 9 Sr at 3.55–3.90 Å
Volume 181.8 Å³ per formula unit, formation energy 8 kJ/mol

---

ScIr
Space group Pm-3m (No. 221), 2 atoms in the conventional cell
Cell: a = 3.200 Å
Sc ×1; neighbours 8 Ir at 2.77 Å, 6 Sc at 3.20 Å
Ir ×1; neighbours 8 Sc at 2.77 Å, 6 Ir at 3.20 Å
Volume 32.8 Å³ per formula unit, formation energy -199 kJ/mol
Same arrangement of atoms: MnRh, RhGa, IrGa, PdIn

---

PtS
Space group P4_2/mmc (No. 131), 4 atoms in the conventional cell
Cell: a = 3.458 Å, c = 6.102 Å
Pt ×2; neighbours 4 S at 2.31 Å
S ×2; neighbours 4 Pt at 2.31 Å
Volume 36.5 Å³ per formula unit, formation energy -79 kJ/mol

---

LiLa5Ti8O24
Space group Pm (No. 6), 38 atoms in the conventional cell
Cell: a = 7.757 Å, b = 7.694 Å, c = 7.767 Å, β = 90.16 °
Li ×1; neighbours 4 O at 1.95–2.09 Å
La ×1; neighbours 12 O at 2.41–3.04 Å
La ×1; neighbours 12 O at 2.55–3.03 Å
La ×1; neighbours 12 O at 2.49–2.93 Å
La ×1; neighbours 12 O at 2.50–2.93 Å
La ×1; neighbours 12 O at 2.45–3.01 Å
Ti ×2; neighbours 6 O at 1.85–2.05 Å
Ti ×2; neighbours 6 O at 1.83–2.10 Å
Ti ×2; neighbours 6 O at 1.81–2.12 Å
Ti ×2; neighbours 6 O at 1.88–2.01 Å
O ×2; neighbours 2 Ti at 1.92–1.97 Å, 3 La at 2.58–2.96 Å
O ×1; neighbours 2 Ti at 1.93 Å, 2 La at 2.50–2.65 Å
O ×1; neighbours 2 Ti at 1.96 Å, 3 La at 2.62–2.76 Å
O ×2; neighbours 2 Ti at 1.85–2.12 Å, 3 La at 2.54–2.93 Å
O ×1; neighbours 2 Ti at 1.95 Å, 3 La at 2.61–2.98 Å
O ×2; neighbours 2 Ti at 1.81–2.05 Å, 2 La at 2.60–2.93 Å
O ×2; neighbours 2 Ti at 1.96–2.02 Å, 3 La at 2.52–2.89 Å
O ×2; neighbours 2 Ti at 1.92–1.97 Å, 1 Li at 2.09 Å, 2 La at 2.59–2.73 Å
O ×1; neighbours 2 Ti at 1.94 Å, 1 Li at 1.95 Å, 2 La at 2.56–3.01 Å
O ×2; neighbours 2 Ti at 1.90–1.95 Å, 2 La at 2.56–2.65 Å
O ×2; neighbours 2 Ti at 1.83–2.01 Å, 2 La at 2.57–2.85 Å
O ×1; neighbours 2 Ti at 1.93 Å, 1 Li at 1.97 Å, 2 La at 2.76–2.80 Å
O ×1; neighbours 2 Ti at 1.93 Å, 3 La at 2.55–3.04 Å
O ×2; neighbours 2 Ti at 1.88–2.10 Å, 3 La at 2.55–2.92 Å
O ×1; neighbours 2 Ti at 1.92 Å, 2 La at 2.45–2.79 Å
O ×1; neighbours 2 Ti at 2.00 Å, 3 La at 2.41–3.03 Å
Volume 463.6 Å³ per formula unit, formation energy -12717 kJ/mol

---

CaEuZrSnO6
Space group F-43m (No. 216), 40 atoms in the conventional cell
Cell: a = 8.120 Å
Ca ×4; neighbours 12 O at 2.87 Å
Eu ×4; neighbours 12 O at 2.87 Å
Zr ×4; neighbours 6 O at 2.05 Å
Sn ×4; neighbours 6 O at 2.01 Å
O ×24; neighbours 1 Sn at 2.01 Å, 1 Zr at 2.05 Å, 2 Eu at 2.87 Å, 2 Ca at 2.87 Å
Volume 133.8 Å³ per formula unit, formation energy -2933 kJ/mol
Same arrangement of atoms: KZnLaWO6, NaSrMnBiO6, KNdInNbO6, BaSrNiPrO6

---

TlSbS2
Space group Pm (No. 6), 4 atoms in the conventional cell
Cell: a = 4.468 Å, b = 3.858 Å, c = 6.330 Å, β = 105.11 °
Tl ×1; neighbours 6 S at 3.01–3.41 Å
Sb ×1; neighbours 3 S at 2.35–2.56 Å
S ×1; neighbours 2 Sb at 2.56 Å, 2 Tl at 3.20–3.41 Å
S ×1; neighbours 1 Sb at 2.35 Å, 4 Tl at 3.01–3.09 Å
Volume 105.3 Å³ per formula unit, formation energy -120 kJ/mol